Crystal structure (computed, ±0.05 eV per atom)

### CaH4PO5F
Space group P-1 (No. 2), 24 atoms in the conventional cell
Cell: a = 5.605 Å, b = 5.651 Å, c = 10.626 Å, α = 84.06 °, β = 75.67 °, γ = 67.78 °
Ca ×2; neighbours 1 F at 2.17 Å, 4 O at 2.27–2.32 Å
P ×2; neighbours 4 O at 1.48–1.64 Å, 1 P at 2.36 Å
H ×2; neighbours 1 O at 0.98 Å
H ×2; neighbours 1 O at 0.97 Å
H ×2; neighbours 1 O at 0.98 Å
H ×2; neighbours 1 O at 0.97 Å
O ×2; neighbours 2 P at 1.63 Å
O ×2; neighbours 1 P at 1.49 Å, 1 Ca at 2.32 Å
O ×2; neighbours 1 P at 1.48 Å, 1 Ca at 2.27 Å
O ×2; neighbours 2 H at 0.97 Å, 1 Ca at 2.30 Å
O ×2; neighbours 2 H at 0.97 Å, 1 Ca at 2.31 Å
F ×2; neighbours 1 Ca at 2.17 Å
Volume 150.9 Å³ per formula unit, formation energy −24.86 eV per formula unit


Crystal structures (±1.2 kcal/mol per atom)

### YNiGe3
Space group Cmmm (No. 65), 20 atoms in the conventional cell
Cell: a = 4.049 Å, b = 21.445 Å, c = 4.051 Å
Y ×4 at 0.0000 0.8313 0.0000; neighbours 10 Ge at 3.04–3.19 Å, 4 Ni at 3.13 Å, 6 Y at 4.03–4.05 Å
Ni ×4 at 0.0000 0.6103 0.5000; neighbours 5 Ge at 2.28–2.32 Å, 4 Y at 3.13 Å
Ge ×4 at 0.5000 0.5573 0.5000; neighbours 2 Ni at 2.32 Å, 5 Ge at 2.46–2.86 Å, 2 Y at 3.13 Å
Ge ×4 at 0.5000 0.7836 0.5000; neighbours 1 Ni at 2.28 Å, 2 Ge at 2.48 Å, 6 Y at 3.04–3.19 Å
Ge ×4 at 0.5000 0.9429 0.0000; neighbours 2 Ni at 2.32 Å, 5 Ge at 2.45–2.86 Å, 2 Y at 3.13 Å
Volume 87.9 Å³ per formula unit, formation energy -74 kcal/mol

---

### C2N
Space group Pa-3 (No. 205), 72 atoms in the conventional cell
Cell: a = 10.772 Å
C ×24 at 0.0947 0.9118 0.9936; neighbours 3 C at 1.40–1.43 Å
C ×24 at 0.1918 0.8215 0.9868; neighbours 1 N at 1.16 Å, 1 C at 1.43 Å
N ×24 at 0.2704 0.7487 0.9806; neighbours 1 C at 1.16 Å
Volume 52.1 Å³ per formula unit, formation energy 36 kcal/mol

---

### Co2MoS4
Space group I-4 (No. 82), 14 atoms in the conventional cell
Cell: a = 5.078 Å, c = 10.148 Å
Co ×2 at 0.5000 0.0000 0.2500; neighbours 4 S at 2.22 Å
Co ×2 at 0.0000 0.0000 0.0000; neighbours 4 S at 2.22 Å
Mo ×2 at 0.0000 0.5000 0.2500; neighbours 4 S at 2.25 Å
S ×8 at 0.2435 0.7624 0.3812; neighbours 2 Co at 2.22 Å, 1 Mo at 2.25 Å
Volume 130.8 Å³ per formula unit, formation energy -52 kcal/mol